# Crystal structure (computed, from a machine-learned potential, ±0.05 eV/atom)

La5AgPb3
Space group P6_3/mcm (No. 193), 18 atoms in the conventional cell
Cell: a = 9.729 Å, c = 6.836 Å
La ×6 at 0.7256 0.0000 0.2500; neighbours 2 Ag at 3.17 Å, 5 Pb at 3.29–3.56 Å, 10 La at 3.95–4.62 Å
La ×4 at 0.3333 0.6667 0.5000; neighbours 8 La at 3.42–3.95 Å, 6 Pb at 3.50 Å
Ag ×2 at 0.0000 0.0000 0.5000; neighbours 6 La at 3.17 Å, 2 Ag at 3.42 Å
Pb ×6 at 0.3772 0.0000 0.2500; neighbours 9 La at 3.29–3.56 Å
Volume 280.2 Å³ per formula unit, formation energy -0.689 eV/atom